## MAl2Ge2 (P-3m1), M = Pr, Nd, Tb, Ho and Tm (computed, from a machine-learned potential, ±1.2 kcal/mol per atom)

compound: PrAl2Ge2, NdAl2Ge2, TbAl2Ge2, HoAl2Ge2, TmAl2Ge2
a (Å): 4.246, 4.235, 4.219, 4.221, 4.214
c (Å): 6.871, 6.840, 6.646, 6.566, 6.525
M–Ge distance (Å): 3.06, 3.04, 2.98, 2.96, 2.94
formation energy (kcal/mol): -61, -60, -56, -55, -52


## Polymorphs of NaAlGeO4 (±5 kJ/mol)

a) Pmc2_1, 63.9 Å³ per formula unit, energy above the lowest 23.7 kJ/mol; a = 2.826 Å, b = 10.281 Å, c = 8.791 Å
   Na: 8 O at 2.29–2.50 Å
   Al: 6 O at 1.89–2.00 Å
   Ge: 6 O at 1.88–1.92 Å, 2 Ge at 2.83 Å
   O: 1 to 2 Ge at 1.88–1.92 Å, 1 to 2 Al at 1.89–2.00 Å, 2 Na at 2.29–2.50 Å
b) P2_1/c, 92.0 Å³ per formula unit, energy above the lowest 0.0 kJ/mol; a = 8.751 Å, b = 8.218 Å, c = 17.661 Å, β = 119.6 °
   Na: 4 to 6 O at 2.31–2.92 Å
   Al: 4 O at 1.74 Å
   Ge: 4 O at 1.73 Å
   O: 1 Ge at 1.73 Å, 1 Al at 1.74 Å, 1 to 2 Na at 2.31–2.92 Å


## Polymorphs of Fe2AlGe (±0.6 kcal/mol)

1) Fm-3m, 46.7 Å³ per formula unit, energy above the lowest 0.0 kcal/mol
   Al: 8 Fe at 2.47 Å, 6 Ge at 2.86 Å
   Fe: 4 Ge at 2.47 Å, 4 Al at 2.47 Å, 6 Fe at 2.86 Å
   Ge: 8 Fe at 2.47 Å, 6 Al at 2.86 Å

2) P4/mmm, 46.8 Å³ per formula unit, energy above the lowest 0.1 kcal/mol
   Al: 8 Fe at 2.48 Å, 4 Ge at 2.85 Å, 2 Al at 2.88 Å
   Fe: 4 Al at 2.48 Å, 4 Ge at 2.48 Å, 6 Fe at 2.85–2.88 Å
   Ge: 8 Fe at 2.48 Å, 4 Al at 2.85 Å


## Polymorphs of BaAl2Ge2 (±0.8 kcal/mol)

A) Pnma, 118.5 Å³ per formula unit, relative energy 0.0 kcal/mol; a = 10.182 Å, b = 4.255 Å, c = 10.938 Å
   Ba (0.252, 0.250, 0.175): 7 Ge at 3.29–3.62 Å, 9 Al at 3.39–3.85 Å, 4 Ba at 4.26–5.35 Å
   Al (0.042, 0.750, 0.382): 4 Ge at 2.53–2.59 Å, 5 Ba at 3.69–3.83 Å
   Al (0.899, 0.250, 0.047): 4 Ge at 2.57 Å, 4 Ba at 3.39–3.85 Å
   Ge (0.353, 0.750, 0.960): 4 Al at 2.53–2.59 Å, 3 Ba at 3.29–3.33 Å
   Ge (0.476, 0.750, 0.343): 4 Al at 2.55–2.57 Å, 4 Ba at 3.53–3.62 Å
B) I4/mmm, 116.2 Å³ per formula unit, relative energy 2.7 kcal/mol; a = 4.138 Å, c = 13.573 Å
   Ba (0.000, 0.000, 0.000): 8 Ge at 3.46 Å, 8 Al at 3.97 Å, 4 Ba at 4.14 Å
   Al (0.500, 0.000, 0.750): 4 Ge at 2.59 Å, 4 Al at 2.93 Å, 4 Ba at 3.97 Å
   Ge (0.000, 0.000, 0.636): 4 Al at 2.59 Å, 4 Ba at 3.46 Å